Crystal structures (calculated, ±5 kJ/mol per atom)

Rh3In
Space group P6_3/mmc (No. 194), 8 atoms in the conventional cell
Cell: a = 5.530 Å, c = 4.472 Å
In ×2 at 0.3333 0.6667 0.7500; neighbours 12 Rh at 2.77 Å
Rh ×6 at 0.1633 0.3266 0.2500; neighbours 8 Rh at 2.71–2.82 Å, 4 In at 2.77 Å
Volume 59.2 Å³ per formula unit, formation energy -81 kJ/mol

Ge3N2
Space group Pm-3m (No. 221), 20 atoms in the conventional cell
Cell: a = 6.989 Å
Ge ×12 at 0.3238 0.3238 0.0000; neighbours 2 N at 1.85 Å, 2 Ge at 2.46 Å
N ×8 at 0.2232 0.2232 0.7768; neighbours 3 Ge at 1.85 Å
Volume 85.3 Å³ per formula unit, formation energy 67 kJ/mol

Mg16VAl12
Space group R3m (No. 160), 87 atoms in the conventional cell
Cell: a = 14.617 Å, c = 9.175 Å
Mg ×3 at 0.0000 0.0000 0.9951; neighbours 1 V at 2.82 Å, 12 Al at 3.11–3.22 Å, 3 Mg at 3.12 Å
Mg ×9 at 0.7835 0.2165 0.2208; neighbours 6 Mg at 3.00–3.49 Å, 6 Al at 3.07–3.11 Å
Mg ×9 at 0.8680 0.1320 0.4507; neighbours 5 Al at 2.91–3.15 Å, 7 Mg at 3.00–3.11 Å, 1 V at 3.61 Å
Mg ×9 at 0.0995 0.9005 0.4925; neighbours 5 Al at 2.93–3.12 Å, 6 Mg at 3.04–3.22 Å, 1 V at 3.06 Å
Mg ×18 at 0.0387 0.6785 0.3621; neighbours 5 Al at 2.87–3.12 Å, 8 Mg at 3.02–3.49 Å
Al ×9 at 0.9374 0.0626 0.7029; neighbours 3 Al at 2.68–2.74 Å, 8 Mg at 2.91–3.11 Å
Al ×9 at 0.2080 0.7920 0.6049; neighbours 3 Al at 2.68–2.78 Å, 8 Mg at 2.91–3.22 Å
Al ×18 at 0.0008 0.8184 0.1857; neighbours 3 Al at 2.64–2.78 Å, 1 V at 2.87 Å, 7 Mg at 2.87–3.18 Å
V ×3 at 0.0000 0.0000 0.3028; neighbours 7 Mg at 2.82–3.61 Å, 6 Al at 2.87 Å
Volume 565.9 Å³ per formula unit, formation energy -2 kJ/mol

La4Cu3Sb8
Space group I-42m (No. 121), 30 atoms in the conventional cell
Cell: a = 6.208 Å, c = 19.915 Å
La ×8 at 0.2516 0.2516 0.3787; neighbours 9 Sb at 3.25–3.80 Å, 3 Cu at 3.25 Å, 4 La at 4.36–4.42 Å
Cu ×2 at 0.5000 0.5000 0.5000; neighbours 4 Sb at 2.63 Å, 4 Cu at 3.10 Å, 4 La at 3.25 Å
Cu ×4 at 0.5000 0.0000 0.0000; neighbours 4 Sb at 2.60 Å, 2 Cu at 3.10 Å, 4 La at 3.26 Å
Sb ×8 at 0.2543 0.2543 0.0696; neighbours 3 Cu at 2.60–2.63 Å, 5 La at 3.25–3.80 Å
Sb ×4 at 0.0000 0.0000 0.2499; neighbours 4 Sb at 3.10 Å, 4 La at 3.36–3.38 Å
Sb ×4 at 0.0000 0.5000 0.2500; neighbours 4 Sb at 3.10 Å, 4 La at 3.37 Å
Volume 383.7 Å³ per formula unit, formation energy -1309 kJ/mol